Crystal structures (calculated, from a machine-learned potential, ±0.05 eV/atom)

PbH4NI3
Space group P1 (No. 1), 9 atoms in the conventional cell
Cell: a = 6.240 Å, b = 6.303 Å, c = 6.303 Å, α = 83.01 °, β = 88.71 °, γ = 88.71 °
H ×1 at 0.1287 0.9162 0.0201; neighbours 1 N at 1.03 Å
H ×1 at 0.9890 0.8586 0.8146; neighbours 1 N at 1.03 Å
H ×1 at 0.8583 0.9296 0.0272; neighbours 1 N at 1.02 Å
H ×1 at 0.9974 0.1131 0.8661; neighbours 1 N at 1.03 Å
Pb ×1 at 0.5030 0.5380 0.5668; neighbours 6 I at 3.02–3.40 Å
I ×1 at 0.4946 0.6341 0.0862; neighbours 2 Pb at 3.02–3.40 Å
I ×1 at 0.0051 0.5085 0.6272; neighbours 2 Pb at 3.13–3.16 Å
I ×1 at 0.5228 0.0532 0.5534; neighbours 2 Pb at 3.07–3.24 Å
N ×1 at 0.9935 0.9565 0.9336; neighbours 4 H at 1.02 Å
Volume 245.9 Å³ per formula unit, formation energy -0.460 eV/atom

---

PdH12N4I8
Space group P2_1/m (No. 11), 50 atoms in the conventional cell
Cell: a = 9.534 Å, b = 8.257 Å, c = 12.732 Å, β = 102.89 °
H ×4 at 0.7559 0.4766 0.8211; neighbours 1 N at 1.02 Å
H ×4 at 0.6556 0.5324 0.7049; neighbours 1 N at 1.02 Å
H ×4 at 0.6288 0.6096 0.8176; neighbours 1 N at 1.02 Å
H ×4 at 0.0603 0.6069 0.6981; neighbours 1 N at 1.02 Å
H ×4 at 0.0660 0.5543 0.8233; neighbours 1 N at 1.02 Å
H ×4 at 0.9502 0.4689 0.7232; neighbours 1 N at 1.02 Å
Pd ×2 at 0.8514 0.7500 0.7648; neighbours 4 N at 2.04 Å
I ×2 at 0.2154 0.7500 0.3983; neighbours 2 I at 3.24–3.29 Å
I ×2 at 0.8929 0.7500 0.4516; neighbours 2 I at 2.75–3.29 Å
I ×2 at 0.6158 0.7500 0.4807; neighbours 1 I at 2.75 Å
I ×2 at 0.0781 0.7500 0.0417; neighbours 1 I at 2.95 Å
I ×2 at 0.7888 0.7500 0.0880; neighbours 2 I at 2.89–2.95 Å
I ×2 at 0.5145 0.7500 0.1488; neighbours 2 I at 2.89–3.33 Å
I ×2 at 0.3890 0.7500 0.8830; neighbours 2 I at 2.79–3.33 Å
I ×2 at 0.3159 0.7500 0.6585; neighbours 2 I at 2.79–3.24 Å
N ×4 at 0.7064 0.5739 0.7790; neighbours 3 H at 1.02 Å, 1 Pd at 2.04 Å
N ×4 at 0.9982 0.5761 0.7506; neighbours 3 H at 1.02 Å, 1 Pd at 2.04 Å
Volume 488.5 Å³ per formula unit, formation energy -0.302 eV/atom

---

NaH4IO7
Space group P1 (No. 1), 13 atoms in the conventional cell
Cell: a = 5.476 Å, b = 5.603 Å, c = 5.720 Å, α = 62.23 °, β = 65.53 °, γ = 63.62 °
Na ×1 at 0.3652 0.3274 0.3717; neighbours 7 O at 2.34–2.53 Å
H ×1 at 0.9501 0.4602 0.0124; neighbours 1 O at 0.98 Å
H ×1 at 0.0077 0.9664 0.4392; neighbours 1 O at 0.99 Å
H ×1 at 0.4508 0.0139 0.9734; neighbours 1 O at 1.00 Å
H ×1 at 0.3317 0.6284 0.8334; neighbours 1 O at 0.98 Å
I ×1 at 0.9832 0.0162 0.9928; neighbours 6 O at 1.80–1.94 Å
O ×1 at 0.5518 0.5352 0.5380; neighbours 1 Na at 2.49 Å
O ×1 at 0.1688 0.6292 0.9948; neighbours 1 H at 0.98 Å, 1 I at 1.94 Å, 1 Na at 2.36 Å
O ×1 at 0.9699 0.1506 0.6428; neighbours 1 I at 1.80 Å, 1 Na at 2.40 Å
O ×1 at 0.6427 0.9632 0.1586; neighbours 1 I at 1.80 Å, 1 Na at 2.45 Å
O ×1 at 0.8130 0.3726 0.0448; neighbours 1 H at 0.98 Å, 1 I at 1.90 Å, 1 Na at 2.43 Å
O ×1 at 0.0786 0.8365 0.3375; neighbours 1 H at 0.99 Å, 1 I at 1.93 Å, 1 Na at 2.53 Å
O ×1 at 0.3439 0.0775 0.8381; neighbours 1 H at 1.00 Å, 1 I at 1.92 Å, 1 Na at 2.34 Å
Volume 134.3 Å³ per formula unit, formation energy -0.648 eV/atom

---

NaH4IO2
Space group P-1 (No. 2), 16 atoms in the conventional cell
Cell: a = 5.927 Å, b = 7.091 Å, c = 7.099 Å, α = 109.52 °, β = 98.53 °, γ = 114.67 °
Na ×2 at 0.1821 0.8589 0.5187; neighbours 4 O at 2.35–2.43 Å, 2 I at 3.19–3.22 Å
H ×2 at 0.7133 0.1109 0.8530; neighbours 1 O at 0.97 Å
H ×2 at 0.6555 0.8679 0.7169; neighbours 1 O at 0.97 Å
H ×2 at 0.2037 0.2597 0.8526; neighbours 1 O at 0.97 Å
H ×2 at 0.3802 0.3450 0.7270; neighbours 1 O at 0.97 Å
I ×2 at 0.8655 0.6225 0.7771; neighbours 2 Na at 3.19–3.22 Å
O ×2 at 0.6187 0.9872 0.7102; neighbours 2 H at 0.97 Å, 2 Na at 2.35–2.43 Å
O ×2 at 0.2146 0.2190 0.7108; neighbours 2 H at 0.97 Å, 2 Na at 2.37 Å
Volume 120.3 Å³ per formula unit, formation energy -1.221 eV/atom

---

Na3VH11IO13
Space group P-1 (No. 2), 58 atoms in the conventional cell
Cell: a = 6.837 Å, b = 9.279 Å, c = 12.012 Å, α = 95.78 °, β = 91.66 °, γ = 109.32 °
Na ×2 at 0.2955 0.1845 0.7595; neighbours 5 O at 2.29–2.49 Å
Na ×2 at 0.7564 0.4770 0.0342; neighbours 6 O at 2.28–2.52 Å
Na ×2 at 0.3961 0.6717 0.5031; neighbours 6 O at 2.39–2.85 Å
V ×2 at 0.8794 0.7418 0.4591; neighbours 4 O at 1.64–1.84 Å
H ×2 at 0.1973 0.9279 0.5289; neighbours 1 O at 0.98 Å
H ×2 at 0.6371 0.2208 0.8994
H ×2 at 0.2866 0.2898 0.0014; neighbours 1 O at 0.98 Å
H ×2 at 0.6713 0.2686 0.8525
H ×2 at 0.1376 0.8483 0.8126; neighbours 1 O at 0.97 Å
H ×2 at 0.2037 0.4545 0.6935; neighbours 1 O at 0.99 Å
H ×2 at 0.1522 0.8630 0.6861; neighbours 1 O at 0.97 Å
H ×2 at 0.3688 0.9456 0.3466; neighbours 1 H at 0.74 Å
H ×2 at 0.0597 0.2064 0.9593; neighbours 1 O at 0.96 Å
H ×2 at 0.0100 0.4869 0.4707
H ×2 at 0.5479 0.9899 0.6735; neighbours 1 H at 0.74 Å
I ×2 at 0.3636 0.4127 0.2493; neighbours 3 O at 1.80–1.81 Å
O ×2 at 0.8840 0.6551 0.3197; neighbours 1 H at 0.99 Å, 1 V at 1.79 Å, 1 Na at 2.46 Å
O ×2 at 0.9028 0.2971 0.0910; neighbours 1 O at 1.34 Å, 1 Na at 2.36 Å
O ×2 at 0.4402 0.4317 0.1068; neighbours 1 I at 1.81 Å, 2 Na at 2.28–2.51 Å
O ×2 at 0.7231 0.6172 0.5327; neighbours 1 V at 1.64 Å, 2 Na at 2.47–2.52 Å
O ×2 at 0.5875 0.3743 0.3052; neighbours 1 I at 1.81 Å, 1 Na at 2.39 Å
O ×2 at 0.4183 0.6109 0.3026; neighbours 1 I at 1.80 Å, 2 Na at 2.43 Å
O ×2 at 0.7807 0.8789 0.4466; neighbours 1 V at 1.64 Å, 2 Na at 2.49–2.85 Å
O ×2 at 0.1454 0.8154 0.5249; neighbours 1 H at 0.98 Å, 1 V at 1.84 Å, 1 Na at 2.50 Å
O ×2 at 0.1967 0.2470 0.9329; neighbours 2 H at 0.96 Å, 2 Na at 2.29–2.46 Å
O ×2 at 0.7647 0.9573 0.8770; neighbours 1 O at 1.21 Å
O ×2 at 0.0326 0.4375 0.1309; neighbours 1 O at 1.34 Å, 2 Na at 2.34–2.52 Å
O ×2 at 0.4074 0.0666 0.0906; neighbours 1 O at 1.21 Å
O ×2 at 0.1571 0.9219 0.7580; neighbours 2 H at 0.97 Å, 1 Na at 2.30 Å
Volume 357.0 Å³ per formula unit, formation energy -0.985 eV/atom

---

Nb6HSI9
Space group P-1 (No. 2), 34 atoms in the conventional cell
Cell: a = 10.164 Å, b = 10.305 Å, c = 11.480 Å, α = 105.82 °, β = 103.92 °, γ = 113.71 °
Nb ×2 at 0.9764 0.0510 0.1757; neighbours 1 H at 2.04 Å, 1 S at 2.45 Å, 4 I at 2.81–2.88 Å, 1 Nb at 2.81 Å
Nb ×2 at 0.1184 0.2495 0.0442; neighbours 1 H at 2.20 Å, 1 S at 2.41 Å, 4 I at 2.82–2.85 Å
Nb ×2 at 0.2100 0.0164 0.0809; neighbours 1 H at 2.03 Å, 1 S at 2.45 Å, 4 I at 2.81–2.89 Å, 1 Nb at 2.81 Å
Nb ×2 at 0.2803 0.3549 0.4789; neighbours 1 H at 2.03 Å, 1 S at 2.45 Å, 1 Nb at 2.81 Å, 4 I at 2.81–2.89 Å
Nb ×2 at 0.5153 0.3216 0.3860; neighbours 1 H at 2.03 Å, 1 S at 2.45 Å, 4 I at 2.81–2.90 Å, 1 Nb at 2.81 Å
Nb ×2 at 0.3996 0.5288 0.3237; neighbours 1 H at 2.19 Å, 1 S at 2.41 Å, 4 I at 2.81–2.87 Å
H ×1 at 0.5000 0.5000 0.5000; neighbours 6 Nb at 2.03–2.19 Å
H ×1 at 0.0000 0.0000 0.0000; neighbours 6 Nb at 2.03–2.20 Å
S ×2 at 0.2503 0.2501 0.2494; neighbours 6 Nb at 2.41–2.45 Å
I ×2 at 0.3320 0.2006 0.9428; neighbours 3 Nb at 2.81–2.89 Å
I ×2 at 0.0359 0.8556 0.5705; neighbours 2 Nb at 2.86 Å
I ×2 at 0.3905 0.1494 0.5295; neighbours 3 Nb at 2.81–2.89 Å
I ×2 at 0.2702 0.5713 0.0988; neighbours 2 Nb at 2.83 Å
I ×2 at 0.8789 0.2630 0.1255; neighbours 3 Nb at 2.81–2.87 Å
I ×2 at 0.5125 0.0596 0.2126; neighbours 2 Nb at 2.87 Å
I ×2 at 0.0749 0.8351 0.2165; neighbours 3 Nb at 2.82–2.89 Å
I ×2 at 0.1848 0.5703 0.4296; neighbours 3 Nb at 2.81–2.89 Å
I ×2 at 0.6421 0.5062 0.2486; neighbours 3 Nb at 2.81–2.90 Å
Volume 486.0 Å³ per formula unit, formation energy -0.651 eV/atom

---

HIO3
Space group P2_12_12_1 (No. 19), 20 atoms in the conventional cell
Cell: a = 5.493 Å, b = 5.837 Å, c = 7.636 Å
H ×4 at 0.7611 0.1757 0.1345; neighbours 1 O at 0.99 Å
I ×4 at 0.7932 0.5854 0.1591; neighbours 3 O at 1.78–1.90 Å
O ×4 at 0.4314 0.5254 0.7580; neighbours 1 I at 1.81 Å
O ×4 at 0.8364 0.6983 0.5820; neighbours 1 H at 0.99 Å, 1 I at 1.90 Å
O ×4 at 0.5980 0.3396 0.4466; neighbours 1 I at 1.78 Å
Volume 61.2 Å³ per formula unit, formation energy -0.517 eV/atom

---

HIO4
Space group P2_1/c (No. 14), 24 atoms in the conventional cell
Cell: a = 4.923 Å, b = 6.190 Å, c = 10.181 Å, β = 114.17 °
H ×4 at 0.2305 0.2237 0.7090; neighbours 1 O at 1.00 Å
I ×4 at 0.2445 0.3559 0.4912; neighbours 6 O at 1.76–1.98 Å, 2 I at 3.03–3.06 Å
O ×4 at 0.6610 0.1020 0.1076; neighbours 2 I at 1.92–1.98 Å
O ×4 at 0.1726 0.5815 0.6116; neighbours 2 I at 1.92–1.98 Å
O ×4 at 0.2197 0.1528 0.6185; neighbours 1 H at 1.00 Å, 1 I at 1.85 Å
O ×4 at 0.7467 0.6673 0.1358; neighbours 1 I at 1.76 Å
Volume 70.8 Å³ per formula unit, formation energy -0.269 eV/atom